Crystal structures (calculated, machine-learned potential, ±1.2 kcal/mol per atom)

### Li5Cr2V3O10
Space group P-1 (No. 2), 20 atoms in the conventional cell
Cell: a = 5.024 Å, b = 5.043 Å, c = 7.695 Å, α = 71.49 °, β = 71.39 °, γ = 80.24 °
Li ×1 at 0.0000 0.5000 0.5000; neighbours 6 O at 2.07–2.17 Å
Li ×2 at 0.4982 0.7843 0.4186; neighbours 6 O at 2.07–2.27 Å
Li ×2 at 0.5186 0.6189 0.7697; neighbours 6 O at 1.97–2.38 Å
V ×1 at 0.5000 0.0000 0.0000; neighbours 6 O at 1.99–2.06 Å
V ×2 at 0.0045 0.3128 0.8898; neighbours 6 O at 1.90–2.08 Å
Cr ×2 at 0.0065 0.9043 0.6907; neighbours 6 O at 1.93–2.06 Å
O ×2 at 0.2359 0.9451 0.8589; neighbours 3 V at 2.05–2.08 Å, 1 Cr at 2.06 Å, 2 Li at 2.12–2.27 Å
O ×2 at 0.7620 0.6716 0.9427; neighbours 3 V at 2.01–2.08 Å, 1 Cr at 2.04 Å, 2 Li at 2.17–2.38 Å
O ×2 at 0.7696 0.8646 0.5458; neighbours 2 Cr at 1.93 Å, 4 Li at 1.97–2.07 Å
O ×2 at 0.2465 0.7643 0.2343; neighbours 2 V at 1.96–1.99 Å, 1 Cr at 2.04 Å, 3 Li at 2.09–2.21 Å
O ×2 at 0.2312 0.5508 0.6654; neighbours 1 V at 1.90 Å, 1 Cr at 1.97 Å, 4 Li at 1.98–2.12 Å
Volume 174.7 Å³ per formula unit, formation energy -1127 kcal/mol

### W2Co21B6
Space group Fm-3m (No. 225), 116 atoms in the conventional cell
Cell: a = 10.425 Å
Co ×48 at 0.6700 0.0000 0.3300; neighbours 2 B at 2.08 Å, 10 Co at 2.36–2.59 Å, 2 W at 2.86 Å
Co ×32 at 0.8821 0.1179 0.6179; neighbours 3 B at 2.07 Å, 1 W at 2.39 Å, 9 Co at 2.46–2.59 Å
Co ×4 at 0.5000 0.0000 0.5000; neighbours 12 Co at 2.51 Å
B ×24 at 0.0000 0.7748 0.5000; neighbours 8 Co at 2.07 Å
W ×8 at 0.2500 0.7500 0.7500; neighbours 16 Co at 2.39–2.86 Å
Volume 283.2 Å³ per formula unit, formation energy -123 kcal/mol

### MgCu2Sb2O8
Space group P2_1/c (No. 14), 52 atoms in the conventional cell
Cell: a = 6.485 Å, b = 8.611 Å, c = 11.793 Å, β = 91.85 °
Mg ×4 at 0.6098 0.8435 0.0499; neighbours 6 O at 2.02–2.19 Å
Cu ×4 at 0.2654 0.8244 0.8574; neighbours 5 O at 1.89–2.23 Å
Cu ×4 at 0.8797 0.9389 0.6068; neighbours 5 O at 1.91–2.26 Å
Sb ×4 at 0.5928 0.5485 0.8514; neighbours 4 O at 1.86–1.89 Å
Sb ×4 at 0.1095 0.9269 0.1393; neighbours 4 O at 1.86–1.90 Å
O ×4 at 0.5419 0.7452 0.3924; neighbours 1 Sb at 1.87 Å, 1 Cu at 1.92 Å, 1 Mg at 2.04 Å
O ×4 at 0.1602 0.9855 0.5758; neighbours 1 Sb at 1.87 Å, 2 Cu at 1.91–2.26 Å
O ×4 at 0.6890 0.4343 0.4720; neighbours 1 Sb at 1.88 Å, 2 Mg at 2.10–2.19 Å, 1 Cu at 2.23 Å
O ×4 at 0.5863 0.8899 0.6010; neighbours 1 Sb at 1.89 Å, 1 Cu at 1.95 Å, 1 Mg at 2.11 Å
O ×4 at 0.0146 0.1251 0.1705; neighbours 1 Sb at 1.86 Å, 1 Cu at 1.89 Å
O ×4 at 0.7795 0.1186 0.7133; neighbours 1 Sb at 1.90 Å, 2 Cu at 1.98–2.11 Å
O ×4 at 0.3677 0.4651 0.3037; neighbours 1 Sb at 1.86 Å, 1 Mg at 2.02 Å, 1 Cu at 2.04 Å
O ×4 at 0.9146 0.7114 0.5786; neighbours 1 Sb at 1.86 Å, 1 Cu at 2.00 Å, 1 Mg at 2.05 Å
Volume 164.5 Å³ per formula unit, formation energy -441 kcal/mol

### VPO5
Space group P4/n (No. 85), 14 atoms in the conventional cell, origin choice 2
Cell: a = 5.982 Å, c = 4.366 Å
V ×2 at 0.7500 0.7500 0.2117; neighbours 5 O at 1.57–1.87 Å
P ×2 at 0.2500 0.7500 0.5000; neighbours 4 O at 1.53 Å
O ×8 at 0.1927 0.5506 0.7031; neighbours 1 P at 1.53 Å, 1 V at 1.87 Å
O ×2 at 0.7500 0.7500 0.8512; neighbours 1 V at 1.57 Å
Volume 78.1 Å³ per formula unit, formation energy -390 kcal/mol